Relaxed crystal structures (computed, ±6 kJ/mol per atom)

CdH4NCl3
Space group Pnma (No. 62), 36 atoms in the conventional cell
Cell: a = 9.072 Å, b = 3.978 Å, c = 14.454 Å
Cd ×4 at 0.3347 0.7500 0.5569
H ×8 at 0.8830 0.4554 0.6920
H ×4 at 0.9614 0.7500 0.2829
H ×4 at 0.0221 0.7500 0.3914
N ×4 at 0.4463 0.2500 0.8235
Cl ×4 at 0.2246 0.7500 0.7169
Cl ×4 at 0.1710 0.2500 0.4956
Cl ×4 at 0.4771 0.7500 0.3988
Volume 130.4 Å³ per formula unit, formation energy -781 kJ/mol

Cs2LiAl3F12
Space group R-3m (No. 166), 54 atoms in the conventional cell
Cell: a = 6.936 Å, c = 17.371 Å
Cs ×6 at 0.0000 0.0000 0.3735
Li ×3 at 0.3333 0.6667 0.6667
Al ×9 at 0.5000 0.0000 0.5000
F ×18 at 0.2077 0.4155 0.4848
F ×18 at 0.9446 0.4723 0.4013
Volume 241.2 Å³ per formula unit, formation energy -6468 kJ/mol
Same arrangement of atoms: Rb2TiTe3O12, Cs2GeTe3O12, Cs2LiCr3F12

ZrTe7SeCl6
Space group P2_1/c (No. 14), 60 atoms in the conventional cell
Cell: a = 11.473 Å, b = 11.469 Å, c = 15.190 Å, β = 110.41 °
Zr ×4 at 0.2939 0.7091 0.8971
Te ×4 at 0.3461 0.2067 0.8403
Te ×4 at 0.2351 0.9778 0.6455
Te ×4 at 0.3725 0.3449 0.7011
Te ×4 at 0.8802 0.6266 0.7711
Te ×4 at 0.6916 0.6575 0.9451
Te ×4 at 0.8559 0.9571 0.8553
Te ×4 at 0.1453 0.4406 0.4649
Se ×4 at 0.9089 0.7751 0.5363
Cl ×4 at 0.4330 0.8857 0.5416
Cl ×4 at 0.1772 0.7123 0.4911
Cl ×4 at 0.4253 0.8816 0.9272
Cl ×4 at 0.4164 0.6302 0.8033
Cl ×4 at 0.1380 0.7892 0.7539
Cl ×4 at 0.1717 0.5251 0.8661
Volume 468.3 Å³ per formula unit, formation energy -1173 kJ/mol

ZrP2O9
Space group P2_1/c (No. 14), 48 atoms in the conventional cell
Cell: a = 8.350 Å, b = 5.306 Å, c = 14.729 Å, β = 104.72 °
Zr ×4 at 0.7824 0.2924 0.5536
P ×4 at 0.0142 0.7786 0.6208
P ×4 at 0.4067 0.3053 0.0898
O ×4 at 0.0552 0.7663 0.5270
O ×4 at 0.9540 0.5256 0.6457
O ×4 at 0.8921 0.9852 0.6263
O ×4 at 0.1842 0.8438 0.6996
O ×4 at 0.2987 0.1052 0.0314
O ×4 at 0.3734 0.5626 0.0464
O ×4 at 0.3722 0.3266 0.1942
O ×4 at 0.4135 0.7743 0.8843
O ×4 at 0.2028 0.3788 0.1873
Volume 157.8 Å³ per formula unit, formation energy -2630 kJ/mol

RhPt
Space group R-3m (No. 166), 6 atoms in the conventional cell
Cell: a = 2.727 Å, c = 13.302 Å
Pt ×3 at 0.6667 0.3333 0.3333
Rh ×3 at 0.3333 0.6667 0.1667
Volume 28.5 Å³ per formula unit, formation energy -2 kJ/mol
Same arrangement of atoms: RhNi, RuIr, LiMg, TlIn

Li2MnO2
Space group P-3m1 (No. 164), 5 atoms in the conventional cell
Cell: a = 3.163 Å, c = 5.228 Å
Li ×2 at 0.6667 0.3333 0.8711
Mn ×1 at 0.0000 0.0000 0.5000
O ×2 at 0.3333 0.6667 0.7466
Volume 45.3 Å³ per formula unit, formation energy -993 kJ/mol
Same arrangement of atoms: CaMg2N2, Cu2LuS2, Zn2CdN2, Cu2YbS2

SrBi2B4O10
Space group P-1 (No. 2), 34 atoms in the conventional cell
Cell: a = 6.796 Å, b = 6.840 Å, c = 9.765 Å, α = 96.20 °, β = 109.23 °, γ = 101.71 °
Sr ×2 at 0.0348 0.8489 0.1655
Bi ×2 at 0.7359 0.6372 0.6632
Bi ×2 at 0.6998 0.0213 0.4032
B ×2 at 0.3978 0.2043 0.0722
B ×2 at 0.8455 0.6077 0.3669
B ×2 at 0.4149 0.7496 0.0974
B ×2 at 0.2005 0.6999 0.8262
O ×2 at 0.0842 0.1821 0.6062
O ×2 at 0.6460 0.8911 0.5848
O ×2 at 0.6045 0.7713 0.0685
O ×2 at 0.4117 0.7822 0.8187
O ×2 at 0.2114 0.1679 0.0944
O ×2 at 0.7798 0.2909 0.0161
O ×2 at 0.7513 0.5041 0.4492
O ×2 at 0.8852 0.5164 0.2471
O ×2 at 0.9424 0.1835 0.2505
O ×2 at 0.5756 0.2224 0.7608
Volume 206.1 Å³ per formula unit, formation energy -3994 kJ/mol

PuRuB4
Space group Cmmm (No. 65), 24 atoms in the conventional cell
Cell: a = 7.336 Å, b = 9.382 Å, c = 3.524 Å
Pu ×4 at 0.5000 0.1998 0.0000
B ×8 at 0.2218 0.8419 0.5000
B ×4 at 0.3758 0.0000 0.5000
B ×4 at 0.5000 0.4084 0.5000
Ru ×4 at 0.1837 0.0000 0.0000
Volume 60.6 Å³ per formula unit, formation energy -347 kJ/mol